Crystal structure (calculated, from a machine-learned potential, ±0.03 eV per atom)

MnFeO2
Space group P4/mmm (No. 123), 4 atoms in the conventional cell
Cell: a = 3.079 Å, c = 4.365 Å
Mn ×1; neighbours 6 O at 2.18 Å
Fe ×1; neighbours 6 O at 2.18 Å
O ×1; neighbours 4 Mn at 2.18 Å, 2 Fe at 2.18 Å
O ×1; neighbours 4 Fe at 2.18 Å, 2 Mn at 2.18 Å
Volume 41.4 Å³ per formula unit, formation energy -6.78 eV per formula unit
Same arrangement of atoms: ScUS2, LiSmSe2, NaLaSe2, AgYbS2